Crystal structures (computed, from a machine-learned potential, ±0.05 eV/atom)

### Li2PrSb2
Space group P4/nmm (No. 129), 10 atoms in the conventional cell, origin choice 2
Cell: a = 4.542 Å, c = 10.929 Å
Li ×2 at 0.2500 0.2500 0.3777; neighbours 5 Sb at 2.50–2.64 Å, 5 Pr at 3.42–3.86 Å
Li ×2 at 0.2500 0.7500 0.0000; neighbours 4 Sb at 2.79 Å, 4 Pr at 3.72 Å
Pr ×2 at 0.2500 0.2500 0.7308; neighbours 8 Sb at 3.39–3.47 Å, 9 Li at 3.42–3.86 Å, 4 Pr at 4.54 Å
Sb ×2 at 0.7500 0.7500 0.8514; neighbours 5 Li at 2.50–2.79 Å, 4 Pr at 3.47 Å
Sb ×2 at 0.2500 0.7500 0.5000; neighbours 4 Li at 2.64 Å, 4 Sb at 3.21 Å, 4 Pr at 3.39 Å
Volume 112.7 Å³ per formula unit, formation energy -0.877 eV/atom

### ZrNi4Zn
Space group F-43m (No. 216), 24 atoms in the conventional cell
Cell: a = 6.746 Å
Zr ×4 at 0.2500 0.2500 0.2500; neighbours 12 Ni at 2.80 Å, 4 Zn at 2.92 Å
Zn ×4 at 0.0000 0.0000 0.0000; neighbours 12 Ni at 2.80 Å, 4 Zr at 2.92 Å
Ni ×16 at 0.3742 0.6258 0.3742; neighbours 6 Ni at 2.37–2.40 Å, 3 Zn at 2.80 Å, 3 Zr at 2.80 Å
Volume 76.8 Å³ per formula unit, formation energy -0.421 eV/atom
Same arrangement of atoms: SmYCo4, PrDyAl4, UIrPt4, UCo4Sn

### Li3Fe4H12P3O19
Space group P1 (No. 1), 82 atoms in the conventional cell
Cell: a = 10.331 Å, b = 10.390 Å, c = 10.417 Å, α = 64.84 °, β = 64.98 °, γ = 65.07 °
Li: neighbours 4 O at 1.96–2.16 Å
Fe: neighbours 4 O at 1.93–2.04 Å
P: neighbours 4 O at 1.53 Å
H: neighbours 1 O at 0.97 Å
O: neighbours 0 to 1 P at 1.53 Å, 0 to 2 Li at 1.96–2.16 Å, 0 to 4 Fe at 1.93–2.04 Å, 0 to 2 H at 0.97 Å
Volume 438.2 Å³ per formula unit, formation energy -1.733 eV/atom


Crystal structures (±0.03 eV per atom)

Li2TiP3O10
Space group P2_1/c (No. 14), 64 atoms in the conventional cell
Cell: a = 12.742 Å, b = 7.597 Å, c = 10.167 Å, β = 101.83 °
Li ×4 at 0.2986 0.3886 0.2178
Li ×4 at 0.0712 0.1140 0.5401
Ti ×4 at 0.3416 0.8170 0.8681
P ×4 at 0.4486 0.5663 0.6803
P ×4 at 0.2491 0.4105 0.5484
P ×4 at 0.1814 0.7817 0.5576
O ×4 at 0.4192 0.6891 0.5631
O ×4 at 0.4395 0.9949 0.8033
O ×4 at 0.4305 0.6345 0.8129
O ×4 at 0.3635 0.4026 0.6479
O ×4 at 0.2527 0.8659 0.6783
O ×4 at 0.2648 0.0578 0.9083
O ×4 at 0.2224 0.7007 0.9286
O ×4 at 0.1848 0.5713 0.5928
O ×4 at 0.1969 0.2443 0.5785
O ×4 at 0.0688 0.8488 0.5406
Volume 240.8 Å³ per formula unit, formation energy -42.23 eV per formula unit

MgNi2Tb2O6
Space group P1 (No. 1), 11 atoms in the conventional cell
Cell: a = 5.111 Å, b = 5.635 Å, c = 5.656 Å, α = 107.15 °, β = 114.94 °, γ = 104.38 °
Tb ×1 at 0.7275 0.3196 0.6301
Tb ×1 at 0.2196 0.6787 0.3970
Mg ×1 at 0.8182 0.0617 0.1388
Ni ×1 at 0.1306 0.9230 0.8821
Ni ×1 at 0.4672 0.4936 0.0080
O ×1 at 0.4707 0.0827 0.8072
O ×1 at 0.1586 0.3620 0.5583
O ×1 at 0.8510 0.7125 0.0098
O ×1 at 0.0942 0.2790 0.0150
O ×1 at 0.7722 0.6309 0.4573
O ×1 at 0.4776 0.9188 0.2213
Volume 127.4 Å³ per formula unit, formation energy -28.49 eV per formula unit